Polymorphs of Co3O5F (computed, ±1.4 kcal/mol)

1) P2/m, 78.4 Å³ per formula unit, energy above the lowest 0.1 kcal/mol
   Co: 4 to 6 O at 1.80–1.85 Å, 0 to 2 F at 1.93–2.03 Å
   O: 3 Co at 1.80–1.85 Å
   F: 3 Co at 1.93–2.03 Å

2) Pmn2_1, 78.4 Å³ per formula unit, energy above the lowest 0.0 kcal/mol
   Co: 4 to 6 O at 1.80–1.86 Å, 0 to 2 F at 1.93–2.02 Å
   O: 3 Co at 1.80–1.86 Å
   F: 3 Co at 1.93–2.02 Å


Polymorphs of Co3OF5

a) C2/m, 100.3 Å³ per formula unit, relative energy 1.4 kcal/mol
   Co: 0 to 2 O at 1.73–2.01 Å, 4 to 6 F at 1.94–2.10 Å
   O: 3 Co at 1.73–2.01 Å
   F: 3 Co at 1.94–2.10 Å

b) P-1, 100.0 Å³ per formula unit, relative energy 0.3 kcal/mol
   Co: 0 to 2 O at 1.74–1.98 Å, 4 to 6 F at 1.96–2.10 Å
   O: 3 Co at 1.74–1.98 Å
   F: 3 Co at 1.96–2.10 Å

c) C2/m, 100.2 Å³ per formula unit, relative energy 0.5 kcal/mol
   Co: 4 to 6 F at 1.99–2.09 Å, 0 to 2 O at 1.78–1.99 Å
   O: 3 Co at 1.78–1.99 Å
   F: 3 Co at 1.99–2.09 Å

d) P1, 99.9 Å³ per formula unit, relative energy 0.2 kcal/mol
   Co: 0 to 2 O at 1.74–2.01 Å, 4 to 6 F at 1.99–2.13 Å
   O: 3 Co at 1.74–2.01 Å
   F: 3 Co at 1.99–2.13 Å

e) P2_1, 100.4 Å³ per formula unit, relative energy 1.8 kcal/mol
   Co: 5 F at 1.98–2.13 Å, 1 O at 1.73–2.01 Å
   O: 3 Co at 1.73–2.01 Å
   F: 3 Co at 1.98–2.13 Å

f) Pmn2_1, 100.1 Å³ per formula unit, relative energy 0.0 kcal/mol
   Co: 0 to 2 O at 1.73–1.98 Å, 4 to 6 F at 1.99–2.07 Å
   O: 3 Co at 1.73–1.98 Å
   F: 3 Co at 1.99–2.07 Å

g) Pmn2_1, 99.9 Å³ per formula unit, relative energy 1.1 kcal/mol
   Co: 1 O at 1.74–1.98 Å, 5 F at 2.00–2.09 Å
   O: 3 Co at 1.74–1.98 Å
   F: 3 Co at 2.00–2.09 Å

h) C2/m, 100.1 Å³ per formula unit, relative energy 0.3 kcal/mol
   Co: 0 to 2 O at 1.74–1.97 Å, 4 to 6 F at 1.96–2.11 Å
   O: 3 Co at 1.74–1.97 Å
   F: 3 Co at 1.96–2.11 Å